Relaxed crystal structures (computed, from a machine-learned potential, ±5 kJ/mol per atom)

Er2MnC4
Space group Ibam (No. 72), 28 atoms in the conventional cell
Cell: a = 7.568 Å, b = 9.321 Å, c = 4.975 Å
Er ×8 at 0.6540 0.6460 0.5000
Mn ×4 at 0.0000 0.5000 0.2500
C ×8 at 0.1753 0.4197 0.0000
C ×8 at 0.3456 0.3709 0.0000
Volume 87.7 Å³ per formula unit, formation energy -248 kJ/mol

Er2Mn17C3
Space group P6_3/mmc (No. 194), 44 atoms in the conventional cell
Cell: a = 8.635 Å, c = 8.466 Å
Er ×2 at 0.6667 0.3333 0.7500
Er ×2 at 0.0000 0.0000 0.7500
Mn ×12 at 0.0556 0.6728 0.7500
Mn ×4 at 0.6667 0.3333 0.1082
Mn ×12 at 0.3370 0.1685 0.5228
Mn ×6 at 0.0000 0.5000 0.5000
C ×6 at 0.3294 0.1647 0.7500
Volume 273.4 Å³ per formula unit, formation energy -260 kJ/mol
Same arrangement of atoms: Ho2Mn17C3, Y2Mn17C3, Tm2Mn17C3, Dy2Fe17C3

ErMoC2
Space group Pnma (No. 62), 16 atoms in the conventional cell
Cell: a = 5.630 Å, b = 3.320 Å, c = 10.721 Å
Er ×4 at 0.0866 0.7500 0.8626
Mo ×4 at 0.4013 0.7500 0.1090
C ×4 at 0.1594 0.7500 0.2467
C ×4 at 0.7306 0.7500 0.9879
Volume 50.1 Å³ per formula unit, formation energy -150 kJ/mol

Er2Mo2C3
Space group C2/m (No. 12), 14 atoms in the conventional cell
Cell: a = 11.279 Å, b = 3.332 Å, c = 5.606 Å, β = 108.17 °
Er ×4 at 0.1146 0.5000 0.3208
Mo ×4 at 0.3510 0.5000 0.1303
C ×2 at 0.5000 0.5000 0.0000
C ×4 at 0.2685 0.0000 0.2449
Volume 100.1 Å³ per formula unit, formation energy -284 kJ/mol

Er2Mo2C3
Space group C2/m (No. 12), 14 atoms in the conventional cell
Cell: a = 11.508 Å, b = 3.291 Å, c = 5.630 Å, β = 111.15 °
Er ×4 at 0.3896 0.0000 0.1735
Mo ×4 at 0.1547 0.0000 0.3292
C ×4 at 0.2521 0.5000 0.2629
C ×2 at 0.0000 0.0000 0.0000
Volume 99.4 Å³ per formula unit, formation energy -309 kJ/mol

Er4Ni13C4
Space group Cmmm (No. 65), 42 atoms in the conventional cell
Cell: a = 11.672 Å, b = 11.930 Å, c = 3.827 Å
Er ×4 at 0.3493 0.0000 0.0000
Er ×4 at 0.5000 0.3130 0.0000
Ni ×4 at 0.2500 0.7500 0.0000
Ni ×2 at 0.5000 0.5000 0.5000
Ni ×8 at 0.6074 0.1774 0.5000
Ni ×8 at 0.8172 0.1081 0.5000
Ni ×4 at 0.8759 0.0000 0.0000
C ×4 at 0.2500 0.2500 0.5000
C ×4 at 0.5000 0.9432 0.5000
Volume 266.5 Å³ per formula unit, formation energy -709 kJ/mol

Er11Ni60C6
Space group Im-3m (No. 229), 154 atoms in the conventional cell
Cell: a = 12.382 Å
Er ×16 at 0.1685 0.1685 0.8315
Er ×6 at 0.5000 0.5000 0.0000
Ni ×48 at 0.0930 0.3260 0.6740
Ni ×48 at 0.3179 0.1486 0.0000
Ni ×12 at 0.0000 0.0000 0.8559
Ni ×12 at 0.0000 0.5000 0.2500
C ×12 at 0.5000 0.5000 0.2064
Volume 949.1 Å³ per formula unit, formation energy -2006 kJ/mol
Same arrangement of atoms: Dy11Ni60C6, Tm11Ni60C6, Lu11Ni60C6, Ho11Ni60C6

ErNiC2
Space group Amm2 (No. 38), 8 atoms in the conventional cell
Cell: a = 3.485 Å, b = 4.488 Å, c = 5.985 Å
Er ×2 at 0.5000 0.5000 0.5020
Ni ×2 at 0.0000 0.5000 0.1127
C ×4 at 0.0000 0.6525 0.8032
Volume 46.8 Å³ per formula unit, formation energy -164 kJ/mol

* * *

Relaxed crystal structures (±0.05 eV per atom)

Er2CO7
Space group P2_1/c (No. 14), 40 atoms in the conventional cell
Cell: a = 4.465 Å, b = 6.865 Å, c = 16.428 Å, β = 90.16 °
Er ×4 at 0.5106 0.1677 0.0743; neighbours 9 O at 2.23–2.61 Å
Er ×4 at 0.4919 0.2427 0.3163; neighbours 9 O at 2.24–2.59 Å
C ×4 at 0.0990 0.4643 0.1211; neighbours 3 O at 1.26–1.32 Å
O ×4 at 0.6657 0.6517 0.5571; neighbours 1 O at 1.52 Å, 3 Er at 2.30–2.32 Å
O ×4 at 0.6750 0.3576 0.4420; neighbours 1 O at 1.52 Å, 3 Er at 2.30–2.36 Å
O ×4 at 0.9760 0.3190 0.0866; neighbours 1 C at 1.27 Å, 2 Er at 2.33–2.61 Å
O ×4 at 0.6061 0.9621 0.3781; neighbours 1 C at 1.32 Å, 2 Er at 2.23 Å
O ×4 at 0.6642 0.5618 0.2962; neighbours 1 O at 1.52 Å, 3 Er at 2.33–2.38 Å
O ×4 at 0.6764 0.0668 0.2036; neighbours 1 O at 1.52 Å, 3 Er at 2.35–2.37 Å
O ×4 at 0.0228 0.1080 0.3447; neighbours 1 C at 1.26 Å, 2 Er at 2.34–2.59 Å
Volume 125.9 Å³ per formula unit, formation energy -23.87 eV per formula unit

Er12Os5C15
Space group P-62m (No. 189), 32 atoms in the conventional cell
Cell: a = 10.567 Å, c = 4.954 Å
Er ×3 at 0.7941 0.7941 0.5000; neighbours 4 C at 2.45–2.48 Å, 4 Os at 3.17 Å, 9 Er at 3.43–3.98 Å
Er ×6 at 0.8153 0.2715 0.0000; neighbours 6 C at 2.32–2.91 Å, 3 Os at 3.01–3.17 Å, 9 Er at 3.38–3.71 Å
Er ×3 at 0.4347 0.4347 0.5000; neighbours 8 C at 2.50–2.80 Å, 4 Os at 3.13–3.82 Å, 11 Er at 3.68–3.98 Å
Os ×3 at 0.1599 0.1599 0.0000; neighbours 3 C at 1.87–2.03 Å, 2 Os at 2.93 Å, 8 Er at 3.01–3.82 Å
Os ×2 at 0.6667 0.3333 0.5000; neighbours 3 C at 1.91 Å, 9 Er at 3.13–3.17 Å
C ×3 at 0.3371 0.3371 0.0000; neighbours 1 C at 1.33 Å, 1 Os at 1.87 Å, 4 Er at 2.49–2.68 Å
C ×3 at 0.7870 0.7870 0.0000; neighbours 2 Os at 2.03 Å, 4 Er at 2.32–2.48 Å
C ×3 at 0.4634 0.4634 0.0000; neighbours 1 C at 1.33 Å, 6 Er at 2.49–2.91 Å
C ×6 at 0.8138 0.2788 0.5000; neighbours 1 Os at 1.91 Å, 5 Er at 2.45–2.80 Å
Volume 479.0 Å³ per formula unit, formation energy -14.31 eV per formula unit
Same arrangement of atoms: Pr12Os5C15, Sm12Os5C15, Y12Os5C15, Tb12Os5C15

Er2ReC2
Space group Pnma (No. 62), 20 atoms in the conventional cell
Cell: a = 6.476 Å, b = 5.019 Å, c = 9.716 Å
Er ×4 at 0.0356 0.7500 0.7823; neighbours 4 C at 2.47–2.60 Å, 5 Re at 3.11–3.58 Å, 8 Er at 3.30–3.61 Å
Er ×4 at 0.1794 0.7500 0.4432; neighbours 5 C at 2.47–2.53 Å, 5 Re at 3.05–3.56 Å, 8 Er at 3.42–3.61 Å
Re ×4 at 0.7825 0.2500 0.8693; neighbours 3 C at 1.93–2.03 Å, 10 Er at 3.05–3.58 Å
C ×4 at 0.1734 0.2500 0.4461; neighbours 1 Re at 1.93 Å, 5 Er at 2.47–2.60 Å
C ×4 at 0.0497 0.2500 0.7595; neighbours 2 Re at 1.96–2.03 Å, 4 Er at 2.47–2.52 Å
Volume 79.0 Å³ per formula unit, formation energy -2.66 eV per formula unit

Er2Re2Si2C
Space group C2/m (No. 12), 14 atoms in the conventional cell
Cell: a = 10.796 Å, b = 3.956 Å, c = 6.800 Å, β = 127.19 °
Er ×4 at 0.9275 0.5000 0.7022; neighbours 2 C at 2.59 Å, 5 Si at 2.97–3.11 Å, 6 Re at 3.23–3.30 Å, 6 Er at 3.34–3.96 Å
Re ×4 at 0.2910 0.5000 0.9056; neighbours 1 C at 1.94 Å, 3 Si at 2.44–2.46 Å, 2 Re at 2.78 Å, 6 Er at 3.23–3.30 Å
Si ×4 at 0.8604 0.0000 0.3231; neighbours 3 Re at 2.44–2.46 Å, 1 Si at 2.47 Å, 5 Er at 2.97–3.11 Å
C ×2 at 0.0000 0.0000 0.0000; neighbours 2 Re at 1.94 Å, 4 Er at 2.59 Å
Volume 115.7 Å³ per formula unit, formation energy -4.54 eV per formula unit

ErRh3C
Space group Pm-3m (No. 221), 5 atoms in the conventional cell
Cell: a = 4.118 Å
Er ×1 at 0.5000 0.5000 0.5000; neighbours 12 Rh at 2.91 Å, 6 Er at 4.12 Å
Rh ×3 at 0.5000 0.0000 0.0000; neighbours 2 C at 2.06 Å, 4 Er at 2.91 Å, 8 Rh at 2.91 Å
C ×1 at 0.0000 0.0000 0.0000; neighbours 6 Rh at 2.06 Å
Volume 69.8 Å³ per formula unit, formation energy -2.66 eV per formula unit
Same arrangement of atoms: LuPd3B, GdRh3B, TbRh3B

Er7Ru2C11
Space group Cmcm (No. 63), 80 atoms in the conventional cell
Cell: a = 3.376 Å, b = 16.326 Å, c = 19.566 Å
Er ×4 at 0.0000 0.1055 0.7500; neighbours 6 C at 2.37–2.55 Å, 1 Ru at 3.01 Å, 8 Er at 3.38–3.58 Å
Er ×8 at 0.5000 0.0209 0.1280; neighbours 7 C at 2.42–3.04 Å, 4 Ru at 3.04–3.07 Å, 9 Er at 3.29–4.71 Å
Er ×8 at 0.0000 0.3384 0.0194; neighbours 9 C at 2.33–2.69 Å, 2 Ru at 3.16 Å, 9 Er at 3.38–3.69 Å
Er ×8 at 0.0000 0.2801 0.6549; neighbours 9 C at 2.46–2.69 Å, 10 Er at 3.29–4.71 Å, 2 Ru at 3.41 Å
Ru ×4 at 0.5000 0.5000 0.0000; neighbours 4 C at 1.98–2.60 Å, 8 Er at 3.04–3.16 Å, 2 Ru at 3.38 Å
Ru ×4 at 0.5000 0.4211 0.7500; neighbours 3 C at 1.92–2.16 Å, 9 Er at 3.01–3.41 Å, 2 Ru at 3.38 Å
C ×4 at 0.5000 0.0034 0.7500; neighbours 2 Ru at 2.16 Å, 4 Er at 2.37–2.42 Å
C ×4 at 0.5000 0.2226 0.7500; neighbours 1 C at 1.32 Å, 6 Er at 2.55–2.68 Å
C ×4 at 0.5000 0.3037 0.7500; neighbours 1 C at 1.32 Å, 1 Ru at 1.92 Å, 4 Er at 2.54 Å
C ×8 at 0.0000 0.2056 0.0637; neighbours 1 C at 1.38 Å, 5 Er at 2.33–2.47 Å
C ×8 at 0.0000 0.1338 0.6242; neighbours 1 C at 1.30 Å, 6 Er at 2.46–3.04 Å
C ×8 at 0.0000 0.1245 0.0832; neighbours 1 C at 1.38 Å, 6 Er at 2.55–2.69 Å, 1 Ru at 2.60 Å
C ×8 at 0.0000 0.0756 0.9210; neighbours 1 C at 1.30 Å, 1 Ru at 1.98 Å, 4 Er at 2.49 Å
Volume 269.6 Å³ per formula unit, formation energy -8.05 eV per formula unit